# Relaxed crystal structure (calculated, machine-learned potential, ±1.2 kcal/mol per atom)

### PrCoGe2
Space group Cmcm (No. 63), 16 atoms in the conventional cell
Cell: a = 4.222 Å, b = 16.667 Å, c = 4.172 Å
Pr ×4 at 0.5000 0.1088 0.2500; neighbours 10 Ge at 3.14–3.31 Å, 5 Co at 3.21–3.49 Å, 6 Pr at 4.17–4.22 Å
Co ×4 at 0.5000 0.3184 0.2500; neighbours 5 Ge at 2.28–2.40 Å, 5 Pr at 3.21–3.49 Å
Ge ×4 at 0.5000 0.4555 0.2500; neighbours 1 Co at 2.28 Å, 2 Ge at 2.56 Å, 6 Pr at 3.16–3.31 Å
Ge ×4 at 0.0000 0.2501 0.2500; neighbours 4 Co at 2.38–2.40 Å, 4 Pr at 3.14–3.16 Å
Volume 73.4 Å³ per formula unit, formation energy -70 kcal/mol